## Relaxed crystal structure (computed, ±0.03 eV per atom)

LiVOF3
Space group P2_1 (No. 4), 24 atoms in the conventional cell
Cell: a = 5.198 Å, b = 9.111 Å, c = 5.479 Å, β = 91.46 °
Li ×2 at 0.8634 0.7312 0.8561
Li ×2 at 0.6112 0.0034 0.3825
V ×2 at 0.9070 0.5000 0.3855
V ×2 at 0.5885 0.2485 0.8766
O ×2 at 0.0100 0.5951 0.6130
O ×2 at 0.6624 0.8495 0.1228
F ×2 at 0.9396 0.1263 0.8617
F ×2 at 0.7990 0.8785 0.6185
F ×2 at 0.8116 0.3614 0.0929
F ×2 at 0.7186 0.3554 0.5844
F ×2 at 0.4803 0.1330 0.1438
F ×2 at 0.5622 0.5932 0.3389
Volume 64.8 Å³ per formula unit, formation energy -17.74 eV per formula unit